## Polymorphs of BaMg6Ti (computed, ±5 kJ/mol)

a) P4/mmm, 201.8 Å³ per formula unit, energy above the lowest 0.0 kJ/mol; a = 7.516 Å, c = 3.572 Å
   Ba (0.000, 0.000, 0.500): 12 Mg at 3.51–3.76 Å, 2 Ba at 3.57 Å
   Mg (0.500, 0.000, 0.500): 8 Mg at 3.22 Å, 2 Ti at 3.76 Å, 2 Ba at 3.76 Å
   Mg (0.284, 0.284, 0.000): 2 Ti at 2.91 Å, 6 Mg at 3.22–3.24 Å, 2 Ba at 3.51 Å
   Ti (0.500, 0.500, 0.500): 12 Mg at 2.91–3.76 Å, 2 Ti at 3.57 Å

b) P-6m2, 201.3 Å³ per formula unit, energy above the lowest 36.6 kJ/mol; a = 6.686 Å, c = 5.201 Å
   Ba (0.333, 0.667, 0.500): 12 Mg at 3.32–3.34 Å, 6 Ti at 4.65 Å, 2 Ba at 5.20 Å
   Mg (0.511, 0.022, 0.000): 6 Mg at 3.12–3.24 Å, 2 Ba at 3.32 Å, 2 Ti at 3.35 Å
   Mg (0.843, 0.686, 0.500): 6 Mg at 3.15–3.24 Å, 2 Ti at 3.17 Å, 2 Ba at 3.34 Å
   Ti (0.000, 0.000, 0.000): 12 Mg at 3.17–3.35 Å, 6 Ba at 4.65 Å

* * *

## Polymorphs of BaMg6Y

A) Amm2, 222.8 Å³ per formula unit, relative energy 0.0 kJ/mol; a = 5.306 Å, b = 6.950 Å, c = 12.084 Å
   Ba (0.000, 0.000, 0.918): 12 Mg at 3.43–3.49 Å, 6 Y at 4.80–4.85 Å, 2 Ba at 5.31 Å
   Y (0.500, 0.000, 0.582): 12 Mg at 3.34–3.49 Å, 6 Ba at 4.80–4.85 Å
   Mg (0.500, 0.730, 0.825): 6 Mg at 3.18–3.28 Å, 2 Ba at 3.44 Å, 2 Y at 3.49 Å
   Mg (0.500, 0.500, 0.598): 6 Mg at 3.18–3.28 Å, 2 Ba at 3.43 Å, 2 Y at 3.48 Å
   Mg (0.000, 0.250, 0.668): 7 Mg at 3.27–3.48 Å, 2 Y at 3.34 Å, 2 Ba at 3.48 Å
   Mg (0.000, 0.500, 0.914): 6 Mg at 3.28–3.44 Å, 2 Y at 3.34 Å, 2 Ba at 3.48 Å
B) Pbam, 228.6 Å³ per formula unit, relative energy 17.6 kJ/mol; a = 9.766 Å, b = 9.801 Å, c = 4.777 Å
   Ba (0.000, 0.500, 0.500): 12 Mg at 3.46–3.56 Å, 2 Ba at 4.78 Å, 4 Y at 4.88–4.90 Å
   Y (0.000, 0.000, 0.500): 12 Mg at 3.29–3.46 Å, 4 Ba at 4.88–4.90 Å
   Mg (0.750, 0.750, 0.500): 8 Mg at 3.41–3.44 Å, 2 Ba at 3.46 Å, 2 Y at 3.46 Å
   Mg (0.731, 0.499, 0.000): 6 Mg at 3.20–3.44 Å, 2 Y at 3.29 Å, 2 Ba at 3.55 Å
   Mg (0.002, 0.769, 0.000): 6 Mg at 3.20–3.43 Å, 2 Y at 3.29 Å, 2 Ba at 3.56 Å